Relaxed crystal structures (calculated, machine-learned potential, ±0.05 eV/atom)

### Lu2AgTl
Space group Fm-3m (No. 225), 16 atoms in the conventional cell
Cell: a = 7.221 Å
Lu ×8 at 0.7500 0.2500 0.2500
Tl ×4 at 0.0000 0.0000 0.5000
Ag ×4 at 0.0000 0.0000 0.0000
Volume 94.1 Å³ per formula unit, formation energy -0.396 eV/atom

### K2MgLa2Ti2O8
Space group I4/mmm (No. 139), 30 atoms in the conventional cell
Cell: a = 3.910 Å, c = 27.973 Å
K ×4 at 0.0000 0.0000 0.7048
La ×4 at 0.0000 0.0000 0.5627
Mg ×2 at 0.0000 0.0000 0.0000
Ti ×4 at 0.5000 0.5000 0.6360
O ×8 at 0.0000 0.5000 0.6206
O ×4 at 0.0000 0.0000 0.8018
O ×4 at 0.0000 0.5000 0.5000
Volume 213.9 Å³ per formula unit, formation energy -2.998 eV/atom